## Relaxed crystal structures (computed, ±0.05 eV/atom)

### HoIr2
Space group Fd-3m (No. 227), 24 atoms in the conventional cell, origin choice 2
Cell: a = 7.486 Å
Ho ×8 at 0.3750 0.8750 0.3750; neighbours 12 Ir at 3.10 Å, 4 Ho at 3.24 Å
Ir ×16 at 0.5000 0.0000 0.0000; neighbours 6 Ir at 2.65 Å, 6 Ho at 3.10 Å
Volume 52.4 Å³ per formula unit, formation energy -0.807 eV/atom
Same arrangement of atoms: YAl2, CeNi2, Mg2Th, Mg2Pr

### CaTiPO5
Space group C2/c (No. 15), 32 atoms in the conventional cell
Cell: a = 6.580 Å, b = 8.802 Å, c = 6.917 Å, β = 112.21 °
Ca ×4 at 0.0000 0.8336 0.2500; neighbours 9 O at 2.22–3.04 Å
Ti ×4 at 0.0000 0.5000 0.5000; neighbours 6 O at 1.87–2.16 Å
P ×4 at 0.0000 0.1789 0.2500; neighbours 4 O at 1.54 Å
O ×8 at 0.1112 0.2794 0.1356; neighbours 1 P at 1.54 Å, 1 Ti at 2.16 Å, 2 Ca at 2.42–2.68 Å
O ×8 at 0.3353 0.4261 0.5878; neighbours 1 P at 1.54 Å, 1 Ti at 2.16 Å, 2 Ca at 2.45–3.04 Å
O ×4 at 0.0000 0.4187 0.7500; neighbours 2 Ti at 1.87 Å, 1 Ca at 2.22 Å
Volume 92.7 Å³ per formula unit, formation energy -3.143 eV/atom

### CeSe2
Space group P1 (No. 1), 48 atoms in the conventional cell
Cell: a = 5.382 Å, b = 15.136 Å, c = 17.072 Å, α = 87.87 °, β = 89.18 °, γ = 81.87 °
Ce ×1 at 0.3605 0.1241 0.4110; neighbours 7 Se at 2.95–3.42 Å
Ce ×1 at 0.0414 0.9033 0.5290; neighbours 9 Se at 2.91–3.90 Å
Ce ×1 at 0.0624 0.6162 0.9287; neighbours 7 Se at 2.86–3.42 Å
Ce ×1 at 0.3232 0.3096 0.1121; neighbours 7 Se at 2.88–3.26 Å
Ce ×1 at 0.8226 0.3051 0.5832; neighbours 7 Se at 2.94–3.18 Å
Ce ×1 at 0.6303 0.7282 0.4182; neighbours 8 Se at 2.93–3.17 Å
Ce ×1 at 0.6162 0.7674 0.0750; neighbours 7 Se at 2.93–3.20 Å
Ce ×1 at 0.8240 0.2917 0.9053; neighbours 8 Se at 2.97–3.45 Å
Ce ×1 at 0.1604 0.6445 0.2602; neighbours 7 Se at 2.88–3.07 Å
Ce ×1 at 0.2690 0.4391 0.7651; neighbours 8 Se at 2.95–3.14 Å
Ce ×1 at 0.2685 0.0873 0.7198; neighbours 7 Se at 2.88–3.21 Å
Ce ×1 at 0.4545 0.9293 0.2816; neighbours 9 Se at 2.93–4.00 Å
Ce ×1 at 0.7530 0.4199 0.3068; neighbours 7 Se at 2.91–3.07 Å
Ce ×1 at 0.6853 0.6247 0.6987; neighbours 9 Se at 2.90–4.03 Å
Ce ×1 at 0.4449 0.8737 0.8656; neighbours 7 Se at 2.95–3.47 Å
Ce ×1 at 0.9121 0.1072 0.1735; neighbours 8 Se at 2.95–3.12 Å
Se ×1 at 0.5567 0.2952 0.4312; neighbours 2 Se at 2.66–2.73 Å, 3 Ce at 2.97–3.06 Å
Se ×1 at 0.3584 0.7302 0.5700; neighbours 1 Se at 2.35 Å, 3 Ce at 2.96–3.09 Å
Se ×1 at 0.9462 0.8303 0.9370; neighbours 4 Ce at 2.95–3.22 Å
Se ×1 at 0.1408 0.1676 0.0200; neighbours 2 Se at 2.60–2.78 Å, 3 Ce at 2.99–3.04 Å
Se ×1 at 0.5010 0.4767 0.6087; neighbours 2 Se at 2.63–2.75 Å, 3 Ce at 2.95–3.05 Å
Se ×1 at 0.4346 0.5564 0.4029; neighbours 2 Se at 2.62–2.76 Å, 3 Ce at 2.96–3.03 Å
Se ×1 at 0.2429 0.9313 0.1244; neighbours 2 Se at 2.69 Å, 3 Ce at 2.93–3.12 Å
Se ×1 at 0.0250 0.0693 0.8728; neighbours 1 Se at 2.39 Å, 3 Ce at 2.93–3.47 Å
Se ×1 at 0.0614 0.3017 0.4253; neighbours 2 Se at 2.66–2.73 Å, 3 Ce at 2.95–3.00 Å
Se ×1 at 0.9352 0.7112 0.5599; neighbours 1 Se at 2.35 Å, 3 Ce at 2.93–3.07 Å
Se ×1 at 0.5392 0.6849 0.9243; neighbours 5 Ce at 2.86–4.03 Å
Se ×1 at 0.6253 0.1657 0.0195; neighbours 2 Se at 2.60–2.78 Å, 3 Ce at 2.97–3.10 Å
Se ×1 at 0.0136 0.4743 0.6093; neighbours 2 Se at 2.63–2.75 Å, 3 Ce at 2.94–3.11 Å
Se ×1 at 0.9484 0.5554 0.4005; neighbours 2 Se at 2.62–2.76 Å, 3 Ce at 2.94–2.99 Å
Se ×1 at 0.7407 0.9366 0.1318; neighbours 2 Se at 2.69 Å, 3 Ce at 2.94–2.98 Å
Se ×1 at 0.7701 0.0104 0.7796; neighbours 1 Se at 2.39 Å, 3 Ce at 2.96–3.21 Å
Se ×1 at 0.8216 0.3055 0.1727; neighbours 4 Ce at 2.88–2.97 Å
Se ×1 at 0.1734 0.6400 0.7625; neighbours 4 Ce at 2.90–3.01 Å
Se ×1 at 0.0485 0.2696 0.7427; neighbours 2 Se at 2.70 Å, 4 Ce at 2.88–3.02 Å
Se ×1 at 0.6244 0.7286 0.2446; neighbours 5 Ce at 2.93–3.13 Å
Se ×1 at 0.1036 0.8045 0.3680; neighbours 6 Ce at 3.03–4.00 Å
Se ×1 at 0.5550 0.2546 0.7425; neighbours 2 Se at 2.70 Å, 4 Ce at 3.03–3.26 Å
Se ×1 at 0.3968 0.1396 0.2370; neighbours 5 Ce at 2.95–3.26 Å
Se ×1 at 0.6556 0.8282 0.7081; neighbours 1 Se at 2.38 Å, 3 Ce at 2.97–3.90 Å
Se ×1 at 0.0418 0.1062 0.5625; neighbours 4 Ce at 2.95–3.15 Å
Se ×1 at 0.5272 0.9317 0.4631; neighbours 5 Ce at 2.91–3.17 Å
Se ×1 at 0.1340 0.6660 0.0919; neighbours 4 Ce at 2.88–3.20 Å
Se ×1 at 0.2760 0.3923 0.9455; neighbours 5 Ce at 3.06–3.42 Å
Se ×1 at 0.2493 0.4528 0.2276; neighbours 4 Ce at 2.94–3.07 Å
Se ×1 at 0.7557 0.4801 0.8289; neighbours 5 Ce at 2.95–3.34 Å
Se ×1 at 0.2272 0.8932 0.7074; neighbours 1 Se at 2.38 Å, 3 Ce at 2.95–3.21 Å
Se ×1 at 0.9423 0.0383 0.3438; neighbours 6 Ce at 3.01–3.70 Å
Volume 86.0 Å³ per formula unit, formation energy -1.736 eV/atom

* * *

## Relaxed crystal structures (±1.5 kcal/mol per atom)

### K2Cd2S3O12
Space group P2_12_12_1 (No. 19), 76 atoms in the conventional cell
Cell: a = 10.097 Å, b = 10.129 Å, c = 10.222 Å
K ×4 at 0.1935 0.3303 0.6854; neighbours 11 O at 2.81–3.46 Å
K ×4 at 0.4371 0.9661 0.5601; neighbours 12 O at 2.64–3.52 Å
Cd ×4 at 0.3308 0.3024 0.3415; neighbours 6 O at 2.25–2.33 Å
Cd ×4 at 0.9279 0.3958 0.0901; neighbours 6 O at 2.22–2.33 Å
S ×4 at 0.1315 0.0013 0.7152; neighbours 4 O at 1.46–1.48 Å
S ×4 at 0.2499 0.6130 0.5055; neighbours 4 O at 1.47 Å
S ×4 at 0.4733 0.7887 0.8710; neighbours 4 O at 1.47–1.48 Å
O ×4 at 0.0755 0.9012 0.8049; neighbours 1 S at 1.48 Å, 1 Cd at 2.30 Å, 2 K at 2.81–2.94 Å
O ×4 at 0.2440 0.0693 0.7769; neighbours 1 S at 1.47 Å, 1 Cd at 2.33 Å, 3 K at 2.85–3.44 Å
O ×4 at 0.0301 0.0990 0.6827; neighbours 1 S at 1.46 Å, 1 Cd at 2.26 Å, 1 K at 2.87 Å
O ×4 at 0.1797 0.9342 0.5959; neighbours 1 S at 1.48 Å, 1 Cd at 2.22 Å, 1 K at 2.64 Å
O ×4 at 0.3826 0.6705 0.4876; neighbours 1 S at 1.47 Å, 1 Cd at 2.28 Å, 2 K at 3.13–3.18 Å
O ×4 at 0.1550 0.6898 0.4266; neighbours 1 S at 1.47 Å, 1 Cd at 2.26 Å, 2 K at 2.71–2.91 Å
O ×4 at 0.2458 0.4759 0.4571; neighbours 1 S at 1.47 Å, 1 Cd at 2.29 Å, 3 K at 2.81–3.46 Å
O ×4 at 0.2084 0.6100 0.6433; neighbours 1 S at 1.47 Å, 1 Cd at 2.25 Å, 2 K at 2.87–3.52 Å
O ×4 at 0.0398 0.3021 0.2601; neighbours 1 S at 1.47 Å, 1 Cd at 2.28 Å, 2 K at 3.16–3.41 Å
O ×4 at 0.9863 0.0789 0.3240; neighbours 1 S at 1.48 Å, 1 Cd at 2.23 Å, 2 K at 2.84–3.10 Å
O ×4 at 0.9250 0.2623 0.4606; neighbours 1 S at 1.47 Å, 1 Cd at 2.33 Å, 2 K at 2.76–2.93 Å
O ×4 at 0.1566 0.2014 0.4368; neighbours 1 S at 1.48 Å, 1 Cd at 2.26 Å, 1 K at 2.88 Å
Volume 261.3 Å³ per formula unit, formation energy −805 kcal/mol

### Th2ScB6C3
Space group P6/mmm (No. 191), 12 atoms in the conventional cell
Cell: a = 6.606 Å, c = 3.558 Å
Th ×2 at 0.6667 0.3333 0.0000; neighbours 6 C at 2.61 Å, 12 B at 3.01 Å, 5 Th at 3.56–3.81 Å, 3 Sc at 3.81 Å
Sc ×1 at 0.0000 0.0000 0.0000; neighbours 12 B at 2.53 Å, 2 Sc at 3.56 Å, 6 Th at 3.81 Å
B ×6 at 0.0000 0.7280 0.5000; neighbours 1 C at 1.51 Å, 2 B at 1.80 Å, 2 Sc at 2.53 Å, 4 Th at 3.01 Å
C ×3 at 0.0000 0.5000 0.5000; neighbours 2 B at 1.51 Å, 4 Th at 2.61 Å
Volume 134.5 Å³ per formula unit, formation energy −178 kcal/mol